Crystal structures (calculated, machine-learned potential, ±3 kJ/mol per atom)

### CaTiF6
Space group R-3m (No. 166), 24 atoms in the conventional cell
Cell: a = 5.792 Å, c = 14.252 Å
Ca ×3; neighbours 6 F at 2.24 Å
Ti ×3; neighbours 6 F at 1.86 Å
F ×18; neighbours 1 Ti at 1.86 Å, 1 Ca at 2.24 Å
Volume 138.0 Å³ per formula unit, formation energy -2947 kJ/mol

---

### CaTiF5
Space group C2/c (No. 15), 28 atoms in the conventional cell
Cell: a = 9.051 Å, b = 6.582 Å, c = 7.657 Å, β = 114.88 °
Ca ×4; neighbours 7 F at 2.23–2.43 Å
Ti ×4; neighbours 6 F at 1.89–2.01 Å
F ×8; neighbours 1 Ti at 1.89 Å, 1 Ca at 2.23 Å
F ×4; neighbours 2 Ti at 2.01 Å, 1 Ca at 2.40 Å
F ×8; neighbours 1 Ti at 2.00 Å, 2 Ca at 2.28–2.43 Å
Volume 103.4 Å³ per formula unit, formation energy -2622 kJ/mol

---

### TlCaF3
Space group R3c (No. 161), 30 atoms in the conventional cell
Cell: a = 6.268 Å, c = 15.266 Å
Ca ×6; neighbours 6 F at 2.23 Å
Tl ×6; neighbours 6 F at 2.81–2.95 Å
F ×18; neighbours 2 Ca at 2.23 Å, 2 Tl at 2.81–2.95 Å
Volume 86.6 Å³ per formula unit, formation energy -1540 kJ/mol
Same arrangement of atoms: CrBiO3, HgTiO3, NaNbO3

---

### TlCaF3
Space group R3m (No. 160), 15 atoms in the conventional cell
Cell: a = 6.284 Å, c = 7.717 Å
Ca ×3; neighbours 6 F at 2.22–2.24 Å
Tl ×3; neighbours 3 F at 2.75 Å
F ×9; neighbours 2 Ca at 2.22–2.24 Å, 1 Tl at 2.75 Å
Volume 88.0 Å³ per formula unit, formation energy -1538 kJ/mol
Same arrangement of atoms: MnInF3

Crystal structures (±0.04 eV/atom)

TlCaZrF7
Space group Cmcm (No. 63), 40 atoms in the conventional cell
Cell: a = 6.866 Å, b = 11.093 Å, c = 8.497 Å
Ca ×4 at 0.0000 0.1902 0.7500; neighbours 7 F at 2.24–2.33 Å
Zr ×4 at 0.0000 0.8054 0.7500; neighbours 7 F at 2.01–2.10 Å
Tl ×4 at 0.0000 0.5000 0.5000; neighbours 8 F at 2.96–3.01 Å
F ×8 at 0.2930 0.8570 0.7500; neighbours 1 Zr at 2.09 Å, 1 Ca at 2.33 Å, 2 Tl at 3.01 Å
F ×8 at 0.0000 0.7961 0.5135; neighbours 1 Zr at 2.01 Å, 1 Ca at 2.24 Å
F ×4 at 0.0000 0.9881 0.7500; neighbours 1 Zr at 2.03 Å, 1 Ca at 2.24 Å
F ×8 at 0.6751 0.1505 0.7500; neighbours 1 Zr at 2.10 Å, 1 Ca at 2.27 Å, 2 Tl at 2.96 Å
Volume 161.8 Å³ per formula unit, formation energy -3.653 eV/atom

CaUF6
Space group P-6m2 (No. 187), 8 atoms in the conventional cell
Cell: a = 4.026 Å, c = 7.027 Å
Ca ×1 at 0.3333 0.6667 0.5000; neighbours 11 F at 2.32–2.70 Å
U ×1 at 0.0000 0.0000 0.0000; neighbours 11 F at 2.13–2.59 Å
F ×1 at 0.6667 0.3333 0.5000; neighbours 3 Ca at 2.32 Å
F ×1 at 0.6667 0.3333 0.0000; neighbours 3 U at 2.32 Å
F ×2 at 0.3333 0.6667 0.1621; neighbours 1 Ca at 2.37 Å, 3 U at 2.59 Å
F ×2 at 0.0000 0.0000 0.3032; neighbours 1 U at 2.13 Å, 3 Ca at 2.70 Å
Volume 98.6 Å³ per formula unit, formation energy -4.018 eV/atom
Same arrangement of atoms: SrThF6

CaVF4
Space group C2/c (No. 15), 24 atoms in the conventional cell
Cell: a = 11.601 Å, b = 5.299 Å, c = 5.342 Å, β = 113.31 °
Ca ×4 at 0.5000 0.7459 0.7500; neighbours 8 F at 2.24–2.45 Å
V ×4 at 0.2500 0.2500 0.5000; neighbours 6 F at 2.00–2.25 Å
F ×8 at 0.3888 0.0494 0.4659; neighbours 1 V at 2.00 Å, 2 Ca at 2.24–2.31 Å
F ×8 at 0.1436 0.0317 0.1426; neighbours 2 V at 2.15–2.25 Å, 2 Ca at 2.39–2.45 Å
Volume 75.4 Å³ per formula unit, formation energy -3.528 eV/atom

CaVF5
Space group C2/c (No. 15), 28 atoms in the conventional cell
Cell: a = 9.008 Å, b = 6.439 Å, c = 7.646 Å, β = 115.23 °
Ca ×4 at 0.0000 0.5461 0.7500; neighbours 7 F at 2.20–2.42 Å
V ×4 at 0.5000 0.5000 0.5000; neighbours 6 F at 1.88–1.99 Å
F ×4 at 0.0000 0.0840 0.2500; neighbours 2 V at 1.99 Å, 1 Ca at 2.38 Å
F ×8 at 0.7303 0.4794 0.1189; neighbours 1 V at 1.88 Å, 1 Ca at 2.20 Å
F ×8 at 0.0119 0.7049 0.4692; neighbours 1 V at 1.92 Å, 2 Ca at 2.30–2.42 Å
Volume 100.3 Å³ per formula unit, formation energy -3.638 eV/atom

CaVF6
Space group P-1 (No. 2), 8 atoms in the conventional cell
Cell: a = 5.240 Å, b = 5.241 Å, c = 5.636 Å, α = 63.00 °, β = 63.18 °, γ = 61.24 °
Ca ×1 at 0.5000 0.5000 0.5000; neighbours 6 F at 2.23–2.29 Å
V ×1 at 0.0000 0.0000 0.0000; neighbours 6 F at 1.80–1.85 Å
F ×2 at 0.6581 0.2165 0.2275; neighbours 1 V at 1.85 Å, 1 Ca at 2.23 Å
F ×2 at 0.9019 0.6509 0.2248; neighbours 1 V at 1.85 Å, 1 Ca at 2.24 Å
F ×2 at 0.7814 0.0946 0.7823; neighbours 1 V at 1.80 Å, 1 Ca at 2.29 Å
Volume 115.4 Å³ per formula unit, formation energy -3.421 eV/atom

CaWF5
Space group P2_1/c (No. 14), 28 atoms in the conventional cell
Cell: a = 5.502 Å, b = 10.771 Å, c = 7.641 Å, β = 109.40 °
Ca ×4 at 0.0304 0.0162 0.7546; neighbours 7 F at 2.20–2.45 Å
W ×4 at 0.6095 0.7535 0.8986; neighbours 6 F at 2.01–2.08 Å
F ×4 at 0.9027 0.8848 0.9470; neighbours 1 W at 2.08 Å, 2 Ca at 2.31–2.43 Å
F ×4 at 0.8588 0.6060 0.9975; neighbours 1 W at 2.07 Å, 2 Ca at 2.29–2.41 Å
F ×4 at 0.6280 0.3984 0.6977; neighbours 1 W at 2.01 Å, 1 Ca at 2.20 Å
F ×4 at 0.6891 0.1355 0.6479; neighbours 1 W at 2.01 Å, 1 Ca at 2.20 Å
F ×4 at 0.6314 0.6747 0.6554; neighbours 2 W at 2.08 Å, 1 Ca at 2.45 Å
Volume 106.8 Å³ per formula unit, formation energy -2.966 eV/atom